# Relaxed crystal structures (calculated, from a machine-learned potential, ±0.7 kcal/mol per atom)

### MnO2
Space group I4/m (No. 87), 24 atoms in the conventional cell
Cell: a = 9.708 Å, c = 2.851 Å
Mn ×8 at 0.1675 0.6519 0.0000; neighbours 6 O at 1.88–1.90 Å
O ×8 at 0.9576 0.3372 0.5000; neighbours 3 Mn at 1.88 Å
O ×8 at 0.2971 0.6558 0.5000; neighbours 3 Mn at 1.90 Å
Volume 33.6 Å³ per formula unit, formation energy -125 kcal/mol

### Mn3O4
Space group Pnma (No. 62), 28 atoms in the conventional cell
Cell: a = 11.995 Å, b = 3.042 Å, c = 10.345 Å
Mn ×4 at 0.2510 0.2500 0.9685; neighbours 4 O at 1.83–1.90 Å
Mn ×4 at 0.0514 0.7500 0.8790; neighbours 6 O at 1.99–2.30 Å
Mn ×4 at 0.5352 0.2500 0.1244; neighbours 6 O at 2.09–2.67 Å
O ×4 at 0.0107 0.2500 0.7650; neighbours 4 Mn at 1.99–2.18 Å
O ×4 at 0.2426 0.7500 0.8678; neighbours 4 Mn at 1.85–2.67 Å
O ×4 at 0.0941 0.2500 0.9935; neighbours 4 Mn at 1.90–2.19 Å
O ×4 at 0.5983 0.7500 0.0069; neighbours 4 Mn at 1.83–2.10 Å
Volume 94.4 Å³ per formula unit, formation energy -292 kcal/mol